## Relaxed crystal structures (calculated, ±0.07 eV per atom)

### Er2Cr2C3
Space group C2/m (No. 12), 14 atoms in the conventional cell
Cell: a = 10.517 Å, b = 3.298 Å, c = 5.488 Å, β = 106.08 °
Er ×4 at 0.3915 0.0000 0.6813
Cr ×4 at 0.1548 0.0000 0.8851
C ×2 at 0.5000 0.5000 0.0000
C ×4 at 0.2211 0.5000 0.7639
Volume 91.5 Å³ per formula unit, formation energy -2.71 eV per formula unit

### Na3FeO4
Space group Pbca (No. 61), 64 atoms in the conventional cell
Cell: a = 8.773 Å, b = 9.440 Å, c = 10.177 Å
Na ×8 at 0.9683 0.5758 0.3768
Na ×8 at 0.8588 0.3387 0.9684
Na ×8 at 0.8081 0.8839 0.2835
Fe ×8 at 0.8207 0.8848 0.6114
O ×8 at 0.9403 0.0212 0.6566
O ×8 at 0.8956 0.7695 0.0525
O ×8 at 0.8079 0.4184 0.4878
O ×8 at 0.7663 0.3588 0.7602
Volume 105.4 Å³ per formula unit, formation energy -12.19 eV per formula unit

### Na2UBr6
Space group P-3m1 (No. 164), 27 atoms in the conventional cell
Cell: a = 12.404 Å, c = 6.423 Å
Na ×6 at 0.0000 0.3367 0.0000
U ×2 at 0.3333 0.6667 0.4997
U ×1 at 0.0000 0.0000 0.0000
Br ×6 at 0.4402 0.5598 0.2570
Br ×6 at 0.7741 0.2259 0.2626
Br ×6 at 0.2127 0.1064 0.7545
Volume 285.3 Å³ per formula unit, formation energy -15.52 eV per formula unit
Same arrangement of atoms: Li2MnF6, Na2UCl6

### FeOF
Space group P1 (No. 1), 18 atoms in the conventional cell
Cell: a = 4.630 Å, b = 5.529 Å, c = 7.621 Å, α = 85.51 °, β = 87.58 °, γ = 86.54 °
Fe ×1 at 0.5138 0.8645 0.6736
Fe ×1 at 0.4778 0.5032 0.0161
Fe ×1 at 0.5069 0.1588 0.3253
Fe ×1 at 0.0049 0.3039 0.6610
Fe ×1 at 0.0043 0.6730 0.3414
Fe ×1 at 0.9825 0.9964 0.9851
O ×1 at 0.8074 0.0404 0.7656
O ×1 at 0.7008 0.2047 0.0986
O ×1 at 0.6999 0.8643 0.4327
O ×1 at 0.3051 0.1335 0.5576
O ×1 at 0.2931 0.4664 0.2399
O ×1 at 0.3090 0.7965 0.9013
F ×1 at 0.7987 0.3731 0.4374
F ×1 at 0.8053 0.6988 0.1023
F ×1 at 0.7072 0.5330 0.7669
F ×1 at 0.1925 0.9635 0.2271
F ×1 at 0.1904 0.6243 0.5733
F ×1 at 0.2005 0.3015 0.8948
Volume 32.3 Å³ per formula unit, formation energy -6.16 eV per formula unit

### Tb2In3Sn3
Space group Pmmm (No. 47), 8 atoms in the conventional cell
Cell: a = 4.597 Å, b = 4.713 Å, c = 8.984 Å
Tb ×2 at 0.0000 0.0000 0.7466
In ×2 at 0.5000 0.5000 0.7534
In ×1 at 0.0000 0.5000 0.0000
Sn ×1 at 0.0000 0.5000 0.5000
Sn ×1 at 0.5000 0.0000 0.0000
Sn ×1 at 0.5000 0.0000 0.5000
Volume 194.6 Å³ per formula unit, formation energy -4.49 eV per formula unit

### LiFe2O4
Space group Cc (No. 9), 56 atoms in the conventional cell
Cell: a = 5.781 Å, b = 10.027 Å, c = 9.387 Å, β = 90.53 °
Li ×4 at 0.4865 0.8301 0.8926
Li ×4 at 0.0120 0.9991 0.9961
Fe ×4 at 0.2573 0.9148 0.2161
Fe ×4 at 0.5095 0.8364 0.4950
Fe ×4 at 0.7483 0.9135 0.2119
Fe ×4 at 0.5002 0.6691 0.2144
O ×4 at 0.2544 0.9245 0.6042
O ×4 at 0.4832 0.9835 0.3342
O ×4 at 0.4831 0.8376 0.1034
O ×4 at 0.0141 0.9954 0.3098
O ×4 at 0.7576 0.9212 0.5967
O ×4 at 0.2663 0.7682 0.3371
O ×4 at 0.7157 0.7625 0.3415
O ×4 at 0.0117 0.8354 0.1009
Volume 68.0 Å³ per formula unit, formation energy -11.66 eV per formula unit

### Li3VO3F
Space group P1 (No. 1), 32 atoms in the conventional cell
Cell: a = 7.044 Å, b = 7.057 Å, c = 7.062 Å, α = 109.85 °, β = 108.85 °, γ = 109.61 °
Li ×1 at 0.7423 0.2434 0.2614
Li ×1 at 0.2520 0.2586 0.7473
Li ×1 at 0.4928 0.7589 0.0073
Li ×1 at 0.9932 0.4784 0.7303
Li ×1 at 0.5133 0.2382 0.5060
Li ×1 at 0.4987 0.0007 0.7385
Li ×1 at 0.2800 0.7613 0.2724
Li ×1 at 0.7417 0.0048 0.4992
Li ×1 at 0.2527 0.5002 0.4980
Li ×1 at 0.7610 0.5008 0.9937
Li ×1 at 0.5031 0.5066 0.2510
Li ×1 at 0.0032 0.7473 0.4989
V ×1 at 0.9795 0.0003 0.2578
V ×1 at 0.9813 0.2591 0.0029
V ×1 at 0.2454 0.9726 0.9971
V ×1 at 0.7190 0.7405 0.7407
O ×1 at 0.0094 0.2439 0.4868
O ×1 at 0.4803 0.0003 0.2390
O ×1 at 0.9924 0.9978 0.7758
O ×1 at 0.7547 0.0013 0.0008
O ×1 at 0.2250 0.2201 0.2243
O ×1 at 0.7668 0.2496 0.7631
O ×1 at 0.7782 0.7669 0.2452
O ×1 at 0.2440 0.7759 0.7664
O ×1 at 0.0098 0.4810 0.2310
O ×1 at 0.5291 0.5222 0.7539
O ×1 at 0.5161 0.7489 0.5107
O ×1 at 0.9973 0.7624 0.9985
F ×1 at 0.2480 0.4882 0.9936
F ×1 at 0.4929 0.2525 0.0062
F ×1 at 0.2464 0.0081 0.5047
F ×1 at 0.7501 0.5092 0.4973
Volume 67.6 Å³ per formula unit, formation energy -20.83 eV per formula unit

### Th5C4
Space group R-3m (No. 166), 27 atoms in the conventional cell
Cell: a = 3.742 Å, c = 46.524 Å
Th ×6 at 0.6667 0.3333 0.4346
Th ×3 at 0.0000 0.0000 0.5000
Th ×6 at 0.3333 0.6667 0.3701
C ×6 at 0.0000 0.0000 0.6023
C ×6 at 0.6667 0.3333 0.5339
Volume 188.1 Å³ per formula unit, formation energy -3.91 eV per formula unit